## Relaxed crystal structures (calculated, ±0.05 eV/atom)

### MgFe8O14F2
Space group P1 (No. 1), 25 atoms in the conventional cell
Cell: a = 5.648 Å, b = 7.499 Å, c = 7.549 Å, α = 80.22 °, β = 69.33 °, γ = 68.10 °
Mg ×1; neighbours 5 O at 1.97–2.11 Å, 1 F at 2.04 Å
Fe ×1; neighbours 4 O at 1.86–1.95 Å, 1 F at 2.14 Å
Fe ×1; neighbours 5 O at 1.82–1.96 Å, 1 F at 2.36 Å
Fe ×1; neighbours 4 O at 1.87–1.94 Å, 1 F at 2.03 Å
Fe ×1; neighbours 5 O at 1.82–1.91 Å
Fe ×1; neighbours 5 O at 1.82–1.92 Å
Fe ×1; neighbours 4 O at 1.88–1.94 Å, 1 F at 2.04 Å
Fe ×1; neighbours 5 O at 1.89–1.97 Å
Fe ×1; neighbours 4 O at 1.77–1.87 Å, 1 F at 2.03 Å
O ×1; neighbours 2 Fe at 1.88 Å, 1 Mg at 1.97 Å
O ×1; neighbours 2 Fe at 1.81–1.90 Å, 1 Mg at 2.04 Å
O ×1; neighbours 2 Fe at 1.82–1.95 Å, 1 Mg at 2.07 Å
O ×1; neighbours 3 Fe at 1.86–1.95 Å
O ×1; neighbours 3 Fe at 1.86–1.94 Å
O ×1; neighbours 2 Fe at 1.83–1.86 Å, 1 Mg at 2.05 Å
O ×1; neighbours 3 Fe at 1.83–1.96 Å
O ×1; neighbours 3 Fe at 1.84–1.94 Å
O ×1; neighbours 2 Fe at 1.82 Å
O ×1; neighbours 3 Fe at 1.87–1.91 Å
O ×1; neighbours 2 Fe at 1.77–1.97 Å, 1 Mg at 2.11 Å
O ×1; neighbours 3 Fe at 1.87–1.94 Å
O ×1; neighbours 3 Fe at 1.83–1.97 Å
O ×1; neighbours 3 Fe at 1.87–1.93 Å
F ×1; neighbours 2 Fe at 2.03–2.14 Å, 1 Mg at 2.04 Å
F ×1; neighbours 3 Fe at 2.03–2.36 Å
Volume 277.3 Å³ per formula unit, formation energy -1.641 eV/atom

### CaPb
Space group P4/mmm (No. 123), 2 atoms in the conventional cell
Cell: a = 3.571 Å, c = 4.508 Å
Ca ×1; neighbours 8 Pb at 3.38 Å, 4 Ca at 3.57 Å
Pb ×1; neighbours 8 Ca at 3.38 Å, 4 Pb at 3.57 Å
Volume 57.5 Å³ per formula unit, formation energy -0.603 eV/atom
Same arrangement of atoms: PtHg, MgCd, PdHg, TiHg